Crystal structures (calculated, ±3 kJ/mol per atom)

LiMnP3O9
Space group Pbcm (No. 57), 56 atoms in the conventional cell
Cell: a = 5.170 Å, b = 12.177 Å, c = 13.186 Å
Li ×4; neighbours 4 O at 2.03–2.21 Å
Mn ×4; neighbours 6 O at 2.11–2.24 Å
P ×4; neighbours 4 O at 1.48–1.60 Å
P ×8; neighbours 4 O at 1.49–1.59 Å
O ×8; neighbours 1 P at 1.48 Å, 1 Mn at 2.11 Å
O ×8; neighbours 1 P at 1.49 Å, 1 Li at 2.03 Å, 1 Mn at 2.24 Å
O ×8; neighbours 1 P at 1.49 Å, 1 Mn at 2.18 Å, 1 Li at 2.21 Å
O ×4; neighbours 2 P at 1.59 Å
O ×8; neighbours 2 P at 1.57–1.60 Å
Volume 207.5 Å³ per formula unit, formation energy −3334 kJ/mol

---

Li3Mn2P3O12
Space group P1 (No. 1), 80 atoms in the conventional cell
Cell: a = 9.555 Å, b = 9.649 Å, c = 9.744 Å, α = 85.18 °, β = 85.71 °, γ = 88.45 °
Li: neighbours 3 to 5 O at 1.83–2.49 Å
Mn: neighbours 6 O at 1.84–2.33 Å
P: neighbours 4 O at 1.50–1.62 Å
O: neighbours 1 P at 1.50–1.62 Å, 0 to 2 Mn at 1.84–2.33 Å, 0 to 3 Li at 1.83–2.49 Å
Volume 223.1 Å³ per formula unit, formation energy −4726 kJ/mol

Crystal structures (±0.03 eV/atom)

### LiMnPO4
Space group P2_1/c (No. 14), 56 atoms in the conventional cell
Cell: a = 5.646 Å, b = 10.928 Å, c = 9.747 Å, β = 94.90 °
Li ×4 at 0.0767 0.8621 0.3046
Li ×4 at 0.3103 0.3610 0.0671
Mn ×4 at 0.8354 0.1303 0.0251
Mn ×4 at 0.5814 0.6132 0.2593
P ×4 at 0.8975 0.1139 0.3644
P ×4 at 0.6398 0.8668 0.1119
O ×4 at 0.9649 0.1916 0.4943
O ×4 at 0.8830 0.5408 0.1684
O ×4 at 0.8090 0.1963 0.2398
O ×4 at 0.8616 0.9410 0.0822
O ×4 at 0.7108 0.7906 0.2407
O ×4 at 0.6846 0.0312 0.3855
O ×4 at 0.5750 0.4493 0.3652
O ×4 at 0.5478 0.7108 0.4870
Volume 74.9 Å³ per formula unit, formation energy −2.548 eV/atom

### LiMn4P3O12
Space group I-42d (No. 122), 80 atoms in the conventional cell
Cell: a = 6.724 Å, c = 19.182 Å
Li ×4 at 0.0000 0.5000 0.2500
Mn ×8 at 0.7500 0.2363 0.3750
Mn ×8 at 0.0000 0.0000 0.2694
P ×4 at 0.5000 0.0000 0.2500
P ×8 at 0.7500 0.6535 0.3750
O ×16 at 0.6887 0.0537 0.2912
O ×16 at 0.7190 0.5110 0.3115
O ×16 at 0.9351 0.7739 0.3559
Volume 216.8 Å³ per formula unit, formation energy −2.498 eV/atom

### LiMnPO4
Space group P2_1/c (No. 14), 56 atoms in the conventional cell
Cell: a = 5.957 Å, b = 9.957 Å, c = 10.108 Å, β = 94.16 °
Li ×4 at 0.1466 0.9082 0.4527
Li ×4 at 0.3543 0.4205 0.7400
Mn ×4 at 0.0950 0.1790 0.8732
Mn ×4 at 0.4039 0.6660 0.6336
P ×4 at 0.1587 0.8901 0.8494
P ×4 at 0.3606 0.1422 0.6060
O ×4 at 0.1451 0.8026 0.9772
O ×4 at 0.0488 0.4833 0.6633
O ×4 at 0.1633 0.7941 0.7303
O ×4 at 0.1645 0.0488 0.5816
O ×4 at 0.3218 0.2336 0.7284
O ×4 at 0.3719 0.9770 0.8664
O ×4 at 0.4143 0.5723 0.8567
O ×4 at 0.3747 0.2642 0.9850
Volume 74.7 Å³ per formula unit, formation energy −2.520 eV/atom

### Li4MnP2O8
Space group P2_1/c (No. 14), 60 atoms in the conventional cell
Cell: a = 8.169 Å, b = 10.287 Å, c = 8.092 Å, β = 104.57 °
Li ×4 at 0.0943 0.6624 0.5980
Li ×4 at 0.1532 0.1624 0.6540
Li ×4 at 0.9799 0.4251 0.7284
Li ×4 at 0.6573 0.3478 0.6527
Mn ×4 at 0.5914 0.8441 0.5940
P ×4 at 0.7309 0.5891 0.4704
P ×4 at 0.2027 0.9063 0.4716
O ×4 at 0.7505 0.9498 0.4902
O ×4 at 0.8752 0.6531 0.4075
O ×4 at 0.5659 0.5985 0.3266
O ×4 at 0.2209 0.5512 0.4767
O ×4 at 0.1541 0.8455 0.6258
O ×4 at 0.6457 0.1681 0.5635
O ×4 at 0.7015 0.6655 0.6235
O ×4 at 0.9445 0.1000 0.6892
Volume 164.5 Å³ per formula unit, formation energy −2.632 eV/atom